## Relaxed crystal structures (computed, ±0.03 eV per atom)

NiWP2O9
Space group Pnma (No. 62), 52 atoms in the conventional cell
Cell: a = 13.816 Å, b = 6.304 Å, c = 7.688 Å
Ni ×4 at 0.5000 0.0000 0.0000; neighbours 6 O at 1.96–2.20 Å
P ×4 at 0.4394 0.7500 0.3449; neighbours 4 O at 1.50–1.53 Å
P ×4 at 0.1767 0.2500 0.3730; neighbours 4 O at 1.49–1.61 Å
W ×4 at 0.3705 0.2500 0.3585; neighbours 6 O at 1.76–1.97 Å
O ×8 at 0.8796 0.5478 0.6297; neighbours 1 P at 1.49 Å, 1 Ni at 1.96 Å
O ×4 at 0.9683 0.7500 0.3436; neighbours 1 P at 1.50 Å, 2 Ni at 2.03 Å
O ×4 at 0.4373 0.2500 0.1638; neighbours 1 W at 1.76 Å, 2 Ni at 2.20 Å
O ×4 at 0.2552 0.2500 0.2181; neighbours 1 P at 1.61 Å, 1 W at 1.92 Å
O ×8 at 0.8769 0.9451 0.1147; neighbours 1 P at 1.53 Å, 1 W at 1.94 Å
O ×4 at 0.7589 0.2500 0.9819; neighbours 1 P at 1.59 Å, 1 W at 1.97 Å
O ×4 at 0.9734 0.2500 0.9663; neighbours 1 P at 1.52 Å, 1 W at 1.96 Å
Volume 167.4 Å³ per formula unit, formation energy -28.08 eV per formula unit

ZnNiP2O7
Space group P-1 (No. 2), 22 atoms in the conventional cell
Cell: a = 6.093 Å, b = 6.329 Å, c = 6.586 Å, α = 67.65 °, β = 79.51 °, γ = 80.77 °
Zn ×2 at 0.9411 0.2772 0.2212; neighbours 5 O at 2.03–2.12 Å
Ni ×2 at 0.6497 0.0970 0.7734; neighbours 6 O at 2.00–2.25 Å
P ×2 at 0.1451 0.2102 0.7679; neighbours 4 O at 1.51–1.57 Å
P ×2 at 0.5895 0.6406 0.6732; neighbours 4 O at 1.49–1.61 Å
O ×2 at 0.7460 0.6170 0.4559; neighbours 2 P at 1.57–1.61 Å
O ×2 at 0.9868 0.0804 0.7140; neighbours 1 P at 1.53 Å, 1 Ni at 2.01 Å, 1 Zn at 2.12 Å
O ×2 at 0.6348 0.2320 0.4059; neighbours 1 P at 1.54 Å, 1 Zn at 2.03 Å, 1 Ni at 2.25 Å
O ×2 at 0.4262 0.6025 0.1770; neighbours 1 P at 1.49 Å, 1 Ni at 2.02 Å
O ×2 at 0.9744 0.6309 0.1140; neighbours 1 P at 1.52 Å, 2 Zn at 2.05–2.11 Å
O ×2 at 0.6724 0.9582 0.1137; neighbours 1 P at 1.51 Å, 2 Ni at 2.00–2.09 Å
O ×2 at 0.2801 0.2169 0.2580; neighbours 1 P at 1.52 Å, 1 Ni at 2.04 Å, 1 Zn at 2.08 Å
Volume 114.9 Å³ per formula unit, formation energy -24.65 eV per formula unit